# Mixtures of solids and their lowest-energy products at 0 K (computed, from a machine-learned potential)

PbS + 2 Na -> Pb + Na2S
Formation energies (eV): PbS −0.99; Na 0.00; Pb 0.00; Na2S −3.85.
ΔE = 1×(0.00) + 1×(−3.85) − 1×(−0.99) − 2×(0.00) = −2.86 ± 0.14 eV

PbS2 + PtS -> PbS + PtS2
Formation energies (eV): PbS2 −0.92; PtS −0.82; PbS −0.99; PtS2 −1.11.
ΔE = 1×(−0.99) + 1×(−1.11) − 1×(−0.92) − 1×(−0.82) = −0.36 ± 0.11 eV

---

SiO2 + ThO2 → ThSiO4
Formation energies (eV): SiO2 -9.55; ThO2 -12.79; ThSiO4 -22.44.
ΔE = 1×(-22.44) − 1×(-9.55) − 1×(-12.79) = -0.10 ± 0.1 eV

Pm2O3 + CaO: no products of lower energy found

RuF4 + CF4: no products of lower energy found

KF + AsF5 → KAsF6
Formation energies (eV): KF -5.89; AsF5 -13.22; KAsF6 -21.13.
ΔE = 1×(-21.13) − 1×(-5.89) − 1×(-13.22) = -2.02 ± 0.06 eV

BN + CeN → CeBN2
Formation energies (eV): BN -2.67; CeN -3.19; CeBN2 -5.94.
ΔE = 1×(-5.94) − 1×(-2.67) − 1×(-3.19) = -0.08 ± 0.14 eV

SmBr3 + Pd: no products of lower energy found

---

CaTe + PbTe: no products of lower energy found
CsBr + Dy: no products of lower energy found
Ag2Te + Cd → 2 Ag + CdTe   −70 ± 15 kJ/mol